Relaxed crystal structures (computed, from a machine-learned potential, ±0.05 eV/atom)

### CePt4Ge12
Space group Im-3 (No. 204), 34 atoms in the conventional cell
Cell: a = 8.578 Å
Ce ×2 at 0.5000 0.5000 0.5000
Ge ×24 at 0.3541 0.0000 0.1514
Pt ×8 at 0.2500 0.7500 0.2500
Volume 315.6 Å³ per formula unit, formation energy -0.407 eV/atom
Same arrangement of atoms: PrFe4P12, CeFe4P12, ThOs4As12, UPt4Ge12

### CePtGe
Space group Pmmn (No. 59), 24 atoms in the conventional cell, origin choice 2
Cell: a = 4.426 Å, b = 14.583 Å, c = 7.572 Å
Ce ×4 at 0.2500 0.0027 0.2113
Ce ×2 at 0.7500 0.2500 0.7077
Ce ×2 at 0.2500 0.2500 0.2949
Ge ×4 at 0.7500 0.1550 0.0876
Ge ×4 at 0.7500 0.9001 0.4108
Pt ×4 at 0.7500 0.6413 0.0800
Pt ×4 at 0.2500 0.8980 0.5830
Volume 61.1 Å³ per formula unit, formation energy -1.168 eV/atom

### CePt2Ge2
Space group P4/nmm (No. 129), 10 atoms in the conventional cell, origin choice 2
Cell: a = 4.314 Å, c = 9.920 Å
Ce ×2 at 0.7500 0.7500 0.2526
Ge ×2 at 0.2500 0.7500 0.5000
Ge ×2 at 0.2500 0.2500 0.1316
Pt ×2 at 0.7500 0.2500 0.0000
Pt ×2 at 0.7500 0.7500 0.6228
Volume 92.3 Å³ per formula unit, formation energy -1.000 eV/atom
Same arrangement of atoms: UPt2Ge2, CeNi2Sb2, LaPt2Ge2, SmIr2Ge2

### Ce2PtGe6
Space group Amm2 (No. 38), 18 atoms in the conventional cell
Cell: a = 4.159 Å, b = 4.083 Å, c = 22.024 Å
Ce ×2 at 0.0000 0.5000 0.2791
Ce ×2 at 0.0000 0.0000 0.1141
Ge ×2 at 0.0000 0.0000 0.4952
Ge ×2 at 0.0000 0.0000 0.3834
Ge ×2 at 0.5000 0.5000 0.4940
Ge ×2 at 0.5000 0.5000 0.3822
Ge ×2 at 0.5000 0.5000 0.1674
Ge ×2 at 0.5000 0.0000 0.2348
Pt ×2 at 0.5000 0.5000 0.0569
Volume 187.0 Å³ per formula unit, formation energy -0.635 eV/atom

### Ce3Rh2Ge2
Space group Pbcm (No. 57), 28 atoms in the conventional cell
Cell: a = 5.649 Å, b = 8.055 Å, c = 13.338 Å
Ce ×4 at 0.3598 0.2466 0.2500
Ce ×8 at 0.1485 0.8944 0.9019
Ge ×4 at 0.6582 0.7500 0.0000
Ge ×4 at 0.8577 0.3954 0.2500
Rh ×8 at 0.3798 0.5393 0.9082
Volume 151.7 Å³ per formula unit, formation energy -0.962 eV/atom

### CeRh2Ge2
Space group I4/mmm (No. 139), 10 atoms in the conventional cell
Cell: a = 4.139 Å, c = 10.384 Å
Ce ×2 at 0.0000 0.0000 0.0000
Ge ×4 at 0.0000 0.0000 0.6244
Rh ×4 at 0.5000 0.0000 0.7500
Volume 88.9 Å³ per formula unit, formation energy -0.992 eV/atom
Same arrangement of atoms: YNi2P2, SmNi2As2, GdCo2Ge2, NdNi2Si2

### CeRh6Ge4
Space group P-6m2 (No. 187), 11 atoms in the conventional cell
Cell: a = 7.119 Å, c = 3.843 Å
Ce ×1 at 0.3333 0.6667 0.0000
Ge ×1 at 0.0000 0.0000 0.0000
Ge ×3 at 0.5320 0.4680 0.5000
Rh ×3 at 0.8001 0.1999 0.0000
Rh ×3 at 0.1331 0.8669 0.5000
Volume 168.7 Å³ per formula unit, formation energy -0.816 eV/atom

### CeRhGe
Space group Pnma (No. 62), 12 atoms in the conventional cell
Cell: a = 7.120 Å, b = 4.451 Å, c = 7.406 Å
Ce ×4 at 0.0157 0.2500 0.1981
Ge ×4 at 0.1828 0.2500 0.5857
Rh ×4 at 0.8008 0.2500 0.5860
Volume 58.7 Å³ per formula unit, formation energy -0.985 eV/atom